## Relaxed crystal structure (calculated, ±0.9 kcal/mol per atom)

### Ba2US6
Space group P4_2/nmc (No. 137), 18 atoms in the conventional cell, origin choice 2
Cell: a = 5.406 Å, c = 15.781 Å
Ba ×4 at 0.2500 0.7500 0.8859
U ×2 at 0.2500 0.7500 0.2500
S ×8 at 0.5576 0.2500 0.9167
S ×4 at 0.2500 0.2500 0.7251
Volume 230.6 Å³ per formula unit, formation energy -374 kcal/mol
Same arrangement of atoms: Ba2ThS6